Crystal structures of MgS8O20F8 (calculated, machine-learned potential, ±7 meV/atom)

A) P1, 555.5 Å³ per formula unit, energy above the lowest 0 meV/atom
   Mg: 6 O at 2.03–2.15 Å
   S: 2 to 3 O at 1.39–1.61 Å, 1 F at 1.51–1.60 Å
   O: 1 to 2 S at 1.39–1.61 Å, 0 to 1 Mg at 2.03–2.15 Å
   F: 1 S at 1.51–1.60 Å
B) P1, 540.8 Å³ per formula unit, energy above the lowest 84 meV/atom
   Mg: 4 F at 1.94–2.03 Å, 2 O at 2.08–2.11 Å
   S: 2 to 3 O at 1.39–1.61 Å, 1 F at 1.50–1.74 Å
   O: 1 to 2 S at 1.39–1.61 Å, 0 to 1 Mg at 2.08–2.11 Å
   F: 1 S at 1.50–1.74 Å, 0 to 1 Mg at 1.94–2.03 Å